Crystal structures of MgNi4S8 (computed, ±8 kJ/mol)

a) I-4m2, 261.4 Å³ per formula unit, energy above the lowest 227.4 kJ/mol
   Mg: 4 S at 2.46 Å
   Ni: 5 S at 2.20–2.34 Å
   S: 1 S at 2.09 Å, 3 Ni at 2.28–2.34 Å
   S: 2 Ni at 2.20 Å, 1 Mg at 2.46 Å

b) R-3m, 224.5 Å³ per formula unit, energy above the lowest 7.8 kJ/mol
   Mg: 6 S at 2.48 Å
   Ni: 6 S at 2.36 Å
   Ni: 6 S at 2.28 Å
   S: 3 Ni at 2.28–2.36 Å, 1 Mg at 2.48 Å
   S: 3 Ni at 2.28 Å

c) R-3m, 229.2 Å³ per formula unit, energy above the lowest 0.0 kJ/mol
   Mg: 6 S at 2.53 Å
   Ni: 6 S at 2.27 Å
   Ni: 6 S at 2.35 Å
   S: 3 Ni at 2.27–2.35 Å, 1 Mg at 2.53 Å
   S: 3 Ni at 2.27 Å

d) F-43m, 226.2 Å³ per formula unit, energy above the lowest 21.1 kJ/mol
   Mg: 4 S at 2.36 Å
   Ni: 6 S at 2.26–2.32 Å
   S: 3 Ni at 2.32 Å, 1 Mg at 2.36 Å
   S: 3 Ni at 2.26 Å

* * *

Crystal structures of MgNi8Ti8O24 (±7 meV/atom)

1) P1, 407.7 Å³ per formula unit, energy above the lowest 0 meV/atom
   Mg: 6 O at 1.97–2.26 Å
   Ti: 6 O at 1.84–2.15 Å, 0 to 1 Ni at 2.47–2.65 Å, 0 to 1 Ti at 2.71 Å
   Ni: 6 O at 1.98–2.22 Å, 0 to 1 Ti at 2.47–2.65 Å
   O: 1 to 3 Ti at 1.84–2.15 Å, 1 to 4 Ni at 1.98–2.22 Å, 0 to 1 Mg at 1.97–2.26 Å

2) P1, 407.2 Å³ per formula unit, energy above the lowest 9 meV/atom
   Mg: 6 O at 1.96–2.08 Å
   Ti: 6 O at 1.84–2.17 Å, 0 to 1 Ni at 2.64 Å, 0 to 1 Ti at 2.70 Å
   Ni: 6 O at 1.97–2.24 Å, 0 to 1 Ti at 2.64 Å
   O: 1 to 3 Ti at 1.84–2.17 Å, 1 to 3 Ni at 1.97–2.24 Å, 0 to 1 Mg at 1.96–2.08 Å

3) P1, 409.3 Å³ per formula unit, energy above the lowest 26 meV/atom
   Mg: 6 O at 1.99–2.22 Å
   Ti: 6 O at 1.80–2.34 Å, 0 to 1 Ni at 2.43 Å
   Ni: 3 to 6 O at 1.80–2.26 Å, 0 to 1 Ti at 2.43 Å
   O: 1 to 3 Ti at 1.80–2.34 Å, 0 to 3 Ni at 1.80–2.26 Å, 0 to 1 Mg at 1.99–2.22 Å

4) P1, 411.7 Å³ per formula unit, energy above the lowest 33 meV/atom
   Mg: 6 O at 1.91–2.27 Å
   Ti: 6 O at 1.76–2.22 Å, 0 to 1 Ni at 2.65 Å, 0 to 2 Ti at 2.46–2.90 Å
   Ni: 6 O at 1.95–2.23 Å, 0 to 1 Ti at 2.65 Å
   O: 1 to 3 Ti at 1.76–2.22 Å, 0 to 1 Mg at 1.91–2.27 Å, 1 to 3 Ni at 1.95–2.23 Å